# Crystal structures (calculated, from a machine-learned potential, ±0.05 eV/atom)

GaBiO3
Space group R3c (No. 161), 30 atoms in the conventional cell
Cell: a = 5.511 Å, c = 13.670 Å
Ga ×6 at 0.3333 0.6667 0.1555; neighbours 6 O at 1.92–2.08 Å
Bi ×6 at 0.0000 0.0000 0.2104; neighbours 6 O at 2.23–2.54 Å
O ×18 at 0.5446 0.9813 0.2580; neighbours 2 Ga at 1.92–2.08 Å, 2 Bi at 2.23–2.54 Å
Volume 59.9 Å³ per formula unit, formation energy −1.689 eV/atom
Same arrangement of atoms: CrBiO3, ScBiO3, FeBiO3

Hf2SbP
Space group P6_3/mmc (No. 194), 8 atoms in the conventional cell
Cell: a = 3.782 Å, c = 13.032 Å
Hf ×4 at 0.6667 0.3333 0.8969; neighbours 3 P at 2.56 Å, 3 Sb at 2.90 Å, 10 Hf at 3.46–3.83 Å
Sb ×2 at 0.3333 0.6667 0.7500; neighbours 6 Hf at 2.90 Å
P ×2 at 0.0000 0.0000 0.0000; neighbours 6 Hf at 2.56 Å
Volume 80.7 Å³ per formula unit, formation energy −1.149 eV/atom
Same arrangement of atoms: Ti2SbP

* * *

# Crystal structure (±0.03 eV per atom)

### K2CuEuCl6
Space group Fm-3m (No. 225), 40 atoms in the conventional cell
Cell: a = 10.282 Å
K ×8; neighbours 12 Cl at 3.64 Å
Eu ×4; neighbours 6 Cl at 2.64 Å
Cu ×4; neighbours 6 Cl at 2.50 Å
Cl ×24; neighbours 1 Cu at 2.50 Å, 1 Eu at 2.64 Å, 4 K at 3.64 Å
Volume 271.8 Å³ per formula unit, formation energy -19.66 eV per formula unit
Same arrangement of atoms: MgLa2ZrO6, K2CuMoI6, Sr2PrNbO6, Cs2AgInF6